# Bond lengths by coordination number (computed)

- Sm(III)–S: neighbours 6, average length, median 2.78 Å, average length, middle 80% 2.76–2.81 Å, crystals 12, example MgSm2S4
- Sm(III)–S: neighbours 7, average length, median 2.87 Å, average length, middle 80% 2.85–2.89 Å, crystals 4, example MgSm2S4
- Sm(III)–S: neighbours 8, average length, median 2.91 Å, average length, middle 80% 2.89–2.93 Å, crystals 7, example CaSm2S4

# R2SmS4 (I-42d), R = La, Ce, Gd and Yb (±0.03 eV per atom)

| compound | a (Å) | c (Å) | volume per formula unit (Å³) | formation energy from the elements (eV per formula unit) |
| --- | --- | --- | --- | --- |
| La2SmS4 | 8.690 | 8.652 | 163.3 | -17.41 |
| Ce2SmS4 | 8.590 | 8.557 | 157.9 | -17.30 |
| Gd2SmS4 | 8.395 | 8.349 | 147.1 | -16.90 |
| Yb2SmS4 | 8.315 | 8.258 | 142.7 | -15.95 |

# Lowest-energy products of mixtures of solids, 0 K

Sm2S3 + Tm = SmS + SmTmS2   -2.22 ± 0.2 eV
InF3 + ZnF2: no products of lower energy found
LuBr3 + Nd = Lu + NdBr3   -0.76 ± 0.1 eV
BiF3 + Cr = Bi + CrF3   -2.42 ± 0.1 eV

# J2SmS4 (I-42d), J = Pr, Nd, Tb and Dy

Pr2SmS4: a 8.534 Å; c 8.503 Å; J–S distance 2.85 Å; formation energy from the elements -17.13 eV per formula unit. Nd2SmS4: a 8.487 Å; c 8.464 Å; J–S distance 2.84 Å; formation energy from the elements -17.13 eV per formula unit. Tb2SmS4: a 8.364 Å; c 8.313 Å; J–S distance 2.75 Å; formation energy from the elements -16.87 eV per formula unit. Dy2SmS4: a 8.356 Å; c 8.285 Å; J–S distance 2.74 Å; formation energy from the elements -16.86 eV per formula unit.

# Bond lengths by coordination number

Sm–S: neighbours 6; average length, median 2.79 Å; average length, middle 80% 2.73–2.87 Å; crystals 57; example Sm4EuS5. Sm–S: neighbours 7; average length, median 2.87 Å; average length, middle 80% 2.81–2.90 Å; crystals 17; example Sm9Al5S21. Sm–S: neighbours 8; average length, median 2.93 Å; average length, middle 80% 2.89–2.99 Å; crystals 62; example SmGd2S4. Sm–S: neighbours 9; average length, median 2.98 Å; average length, middle 80% 2.94–3.00 Å; crystals 4; example Sm6Si4S17.

# LiSmS2 polymorphs (±7 meV/atom)

a) R-3m, 83.3 Å³ per formula unit, energy above the lowest 0 meV/atom
   Li: 6 S at 2.74 Å
   Sm: 6 S at 2.77 Å
   S: 3 Li at 2.74 Å, 3 Sm at 2.77 Å
b) P4/mmm, 84.2 Å³ per formula unit, energy above the lowest 67 meV/atom
   Li: 6 S at 2.68–2.80 Å
   Sm: 6 S at 2.68–2.80 Å
   S: 2 Li at 2.68 Å, 4 Sm at 2.80 Å
   S: 2 Sm at 2.68 Å, 4 Li at 2.80 Å
c) I4_1/amd, 84.8 Å³ per formula unit, energy above the lowest 9 meV/atom
   Li: 6 S at 2.75–2.84 Å
   Sm: 6 S at 2.75–2.77 Å
   S: 3 Li at 2.75–2.84 Å, 3 Sm at 2.75–2.77 Å

# Lowest-energy products of mixtures of solids, 0 K

Sm2S3 + In: no products of lower energy found

ErF3 + CeF4: no products of lower energy found

SbI3 + 3 Tl -> Sb + 3 TlI
Formation energies (kJ/mol): SbI3 -126.4; Tl 0.0; Sb 0.0; TlI -123.5.
ΔE = 1×(0.0) + 3×(-123.5) − 1×(-126.4) − 3×(0.0) ≈ -244 ± 13 kJ/mol

Sm2S3 + SrS: no products of lower energy found
Er2O3 + TiO2 ⟶ Er2TiO5   -0.58 ± 0.13 eV
3 RuS2 + 4 Pu ⟶ 3 Ru + 2 Pu2S3   -15.44 ± 1.1 eV
3 FeS + 2 Ho ⟶ 3 Fe + Ho2S3   -9.18 ± 0.3 eV
SbI3 + Ti ⟶ Sb + TiI3   -2.43 ± 0.1 eV
ThS2 + 4 Li ⟶ Th + 2 Li2S   -2.35 ± 0.6 eV
3 SnO2 + 12 Na ⟶ 3 Na2O + 2 NaSn + Na4SnO3   -8.69 ± 0.4 eV
3 TcS2 + 4 Gd ⟶ 3 Tc + 2 Gd2S3   -17.74 ± 0.4 eV
3 CuCl2 + 2 Eu ⟶ Cu + 2 CuCl + 2 EuCl2   -13.14 ± 0.2 eV
HoN + 2 Zr ⟶ Ho + Zr2N   -0.18 ± 0.3 eV

# LiSm2SO2 polymorphs

A) P3m1, 101.2 Å³ per formula unit, relative energy 0 meV/atom
   Li: 1 O at 1.96 Å, 3 S at 2.36 Å
   Sm: 4 O at 2.37–2.58 Å, 3 S at 3.27 Å
   Sm: 4 O at 2.21–2.31 Å, 3 S at 3.23 Å
   S: 3 Li at 2.36 Å, 6 Sm at 3.23–3.27 Å
   O: 1 Li at 1.96 Å, 4 Sm at 2.31–2.58 Å
   O: 4 Sm at 2.21–2.37 Å

B) P-3m1, 95.6 Å³ per formula unit, relative energy 107 meV/atom
   Li: 6 O at 2.44 Å
   Sm: 3 O at 2.36 Å, 3 S at 2.80 Å
   S: 6 Sm at 2.80 Å
   O: 3 Sm at 2.36 Å, 3 Li at 2.44 Å

# Lowest-energy products of mixtures of solids, 0 K

Sm2S3 + Pr2S3: no products of lower energy found
HoBr3 + MgBr2: no products of lower energy found